Relaxed crystal structures (calculated, ±0.05 eV per atom)

### Y2Au
Space group Pnma (No. 62), 12 atoms in the conventional cell
Cell: a = 7.083 Å, b = 4.915 Å, c = 8.860 Å
Y ×4 at 0.1481 0.7500 0.5807
Y ×4 at 0.4853 0.2500 0.6759
Au ×4 at 0.7427 0.7500 0.5991
Volume 77.1 Å³ per formula unit, formation energy -1.96 eV per formula unit

### YAu
Space group Pm-3m (No. 221), 2 atoms in the conventional cell
Cell: a = 3.553 Å
Y ×1 at 0.0000 0.0000 0.0000
Au ×1 at 0.5000 0.5000 0.5000
Volume 44.8 Å³ per formula unit, formation energy -1.70 eV per formula unit
Same arrangement of atoms: CaIn, AgHg, DyAs, SmAu

### Y3Au2
Space group P4/mbm (No. 127), 10 atoms in the conventional cell
Cell: a = 8.066 Å, c = 3.792 Å
Y ×2 at 0.5000 0.5000 0.0000
Y ×4 at 0.6616 0.1616 0.5000
Au ×4 at 0.1330 0.6330 0.0000
Volume 123.3 Å³ per formula unit, formation energy -3.53 eV per formula unit
Same arrangement of atoms: W3Si2, Mo3Si2, Zr3Ga2

### YAu3
Space group Pmmn (No. 59), 8 atoms in the conventional cell, origin choice 2
Cell: a = 4.941 Å, b = 6.050 Å, c = 5.081 Å
Y ×2 at 0.7500 0.7500 0.6565
Au ×4 at 0.7500 0.0065 0.1613
Au ×2 at 0.2500 0.7500 0.3278
Volume 75.9 Å³ per formula unit, formation energy -2.76 eV per formula unit

### Y2AuZn
Space group Fm-3m (No. 225), 16 atoms in the conventional cell
Cell: a = 7.114 Å
Y ×8 at 0.7500 0.7500 0.7500
Zn ×4 at 0.5000 0.5000 0.0000
Au ×4 at 0.5000 0.5000 0.5000
Volume 90.0 Å³ per formula unit, formation energy -2.39 eV per formula unit
Same arrangement of atoms: Yb2HgTl, BeIr2Al, BeCo2Si, Lu2CuGa

### YAuZn2
Space group Fm-3m (No. 225), 16 atoms in the conventional cell
Cell: a = 6.553 Å
Y ×4 at 0.0000 0.5000 0.0000
Zn ×8 at 0.2500 0.7500 0.2500
Au ×4 at 0.0000 0.0000 0.0000
Volume 70.3 Å³ per formula unit, formation energy -1.89 eV per formula unit
Same arrangement of atoms: CaAcZn2, Li2LaSn, Li2LaIn, Li2PrAl